# Crystal structures of LiBiO2 (calculated, machine-learned potential, ±7 meV/atom)

a) P2_1/m, 55.3 Å³ per formula unit, energy above the lowest 47 meV/atom
   Li: 4 O at 1.94–1.99 Å
   Bi: 5 O at 2.02–2.83 Å
   O: 4 Li at 1.94–1.99 Å, 1 Bi at 2.02 Å
   O: 4 Bi at 2.19–2.83 Å

b) C2/c, 56.9 Å³ per formula unit, energy above the lowest 0 meV/atom
   Li: 4 O at 1.97 Å
   Bi: 4 O at 2.03–2.82 Å
   O: 4 Li at 1.97 Å, 1 Bi at 2.03 Å
   O: 3 Bi at 2.10–2.82 Å